Crystal structure (computed, machine-learned potential, ±0.7 kcal/mol per atom)

### Li3Fe2P3O12
Space group R-3 (No. 148), 120 atoms in the conventional cell
Cell: a = 8.290 Å, c = 22.358 Å
Li ×18 at 0.6383 0.6171 0.2853; neighbours 4 O at 1.91–2.15 Å
Fe ×6 at 0.6667 0.3333 0.1874; neighbours 6 O at 1.94–2.06 Å
Fe ×6 at 0.3333 0.6667 0.0158; neighbours 6 O at 1.99–2.02 Å
P ×18 at 0.9580 0.3340 0.0835; neighbours 4 O at 1.50–1.57 Å
O ×18 at 0.8647 0.3366 0.1406; neighbours 1 P at 1.50 Å, 1 Fe at 1.94 Å
O ×18 at 0.8552 0.0920 0.3014; neighbours 1 P at 1.57 Å, 2 Li at 1.97–2.15 Å, 1 Fe at 2.02 Å
O ×18 at 0.1022 0.5327 0.0642; neighbours 1 P at 1.54 Å, 1 Li at 1.94 Å, 1 Fe at 1.99 Å
O ×18 at 0.6169 0.1198 0.2453; neighbours 1 P at 1.53 Å, 1 Li at 1.91 Å, 1 Fe at 2.06 Å
Volume 221.8 Å³ per formula unit, formation energy -1113 kcal/mol